## Crystal structure (calculated, from a machine-learned potential, ±5 kJ/mol per atom)

Mg7SnN6
Space group Ibam (No. 72), 56 atoms in the conventional cell
Cell: a = 5.540 Å, b = 10.546 Å, c = 12.039 Å
Mg ×8 at 0.7377 0.4682 0.0000; neighbours 3 N at 2.02–2.12 Å
Mg ×16 at 0.4738 0.7535 0.1106; neighbours 4 N at 2.09–2.16 Å
Mg ×4 at 0.0000 0.0000 0.2500; neighbours 4 N at 2.15 Å
Sn ×4 at 0.5000 0.0000 0.2500; neighbours 4 N at 2.05 Å
N ×16 at 0.2637 0.8891 0.3381; neighbours 1 Sn at 2.05 Å, 4 Mg at 2.09–2.15 Å
N ×8 at 0.2142 0.8403 0.0000; neighbours 5 Mg at 2.02–2.16 Å
Volume 175.8 Å³ per formula unit, formation energy -849 kJ/mol